# Crystal structures of TiNi2Zn (calculated, ±7 meV/atom)

a) P4/mmm, 50.9 Å³ per formula unit, energy above the lowest 53 meV/atom; a = 3.007 Å, c = 5.633 Å
   Ti (0.000, 0.000, 0.000): 8 Ni at 2.55 Å, 2 Zn at 2.82 Å, 4 Ti at 3.01 Å
   Zn (0.000, 0.000, 0.500): 8 Ni at 2.55 Å, 2 Ti at 2.82 Å, 4 Zn at 3.01 Å
   Ni (0.500, 0.500, 0.751): 4 Ti at 2.55 Å, 4 Zn at 2.55 Å, 6 Ni at 2.80–3.01 Å
b) Fm-3m, 50.1 Å³ per formula unit, energy above the lowest 0 meV/atom; a = 5.853 Å
   Ti (0.000, 0.500, 0.000): 8 Ni at 2.53 Å, 6 Zn at 2.93 Å
   Zn (0.000, 0.000, 0.000): 8 Ni at 2.53 Å, 6 Ti at 2.93 Å
   Ni (0.750, 0.750, 0.250): 4 Zn at 2.53 Å, 4 Ti at 2.53 Å, 6 Ni at 2.93 Å

# Crystal structures of ZnTi2S4

A) Imma, 122.3 Å³ per formula unit, relative energy 118 meV/atom; a = 7.040 Å, b = 7.096 Å, c = 9.791 Å
   Ti (0.500, 0.000, 0.500): 6 S at 2.46 Å
   Ti (0.750, 0.750, 0.750): 6 S at 2.46–2.48 Å
   Zn (0.750, 0.250, 0.750): 6 S at 2.44–2.52 Å
   S (0.257, 0.750, 0.499): 1 Zn at 2.44 Å, 3 Ti at 2.46 Å
   S (0.500, 0.997, 0.751): 3 Ti at 2.46–2.48 Å, 2 Zn at 2.52 Å

B) Fd-3m, 129.1 Å³ per formula unit, relative energy 0 meV/atom; a = 10.107 Å; origin choice 2
   Ti (0.750, 0.750, 0.000): 6 S at 2.46 Å
   Zn (0.125, 0.625, 0.125): 4 S at 2.30 Å
   S (0.244, 0.006, 0.006): 1 Zn at 2.30 Å, 3 Ti at 2.46 Å

# Crystal structures of ZnTi4O8

A) Cm, 151.0 Å³ per formula unit, relative energy 0 meV/atom; a = 14.324 Å, b = 2.930 Å, c = 10.101 Å, β = 134.6 °
   Ti: 6 O at 1.90–2.05 Å
   Zn: 2 Zn at 2.93 Å
   O: 3 Ti at 1.90–2.05 Å

B) R-3m, 149.0 Å³ per formula unit, relative energy 79 meV/atom; a = 5.917 Å, c = 14.744 Å
   Ti: 6 O at 1.96–2.08 Å
   Zn: 6 O at 2.14 Å
   O: 3 Ti at 1.96–2.08 Å, 0 to 1 Zn at 2.14 Å

C) Cm, 153.4 Å³ per formula unit, relative energy 28 meV/atom; a = 14.362 Å, b = 2.923 Å, c = 9.507 Å, β = 129.7 °
   Ti: 6 O at 1.84–2.24 Å
   Zn: 5 O at 2.05–2.18 Å
   O: 3 Ti at 1.84–2.24 Å, 0 to 2 Zn at 2.05–2.18 Å

# Crystal structures of ZnTiO2 (±3 kJ/mol)

A) P-1, 44.0 Å³ per formula unit, energy above the lowest 55.7 kJ/mol; a = 2.871 Å, b = 7.487 Å, c = 8.389 Å, α = 82.1 °, β = 80.3 °, γ = 86.1 °
   Ti: 5 O at 1.95–2.20 Å, 2 Ti at 2.87 Å
   Zn: 3 to 4 O at 1.96–2.11 Å
   O: 2 to 3 Ti at 1.95–2.20 Å, 1 to 3 Zn at 1.96–2.11 Å

B) C2/m, 44.1 Å³ per formula unit, energy above the lowest 61.5 kJ/mol; a = 14.998 Å, b = 2.849 Å, c = 10.459 Å, β = 127.9 °
   Ti: 5 O at 1.94–2.16 Å, 2 Ti at 2.85 Å
   Zn: 4 to 5 O at 2.01–2.22 Å
   O: 2 to 3 Ti at 1.94–2.16 Å, 1 to 3 Zn at 2.01–2.22 Å

C) C2/m, 49.2 Å³ per formula unit, energy above the lowest 0.0 kJ/mol; a = 14.414 Å, b = 2.915 Å, c = 10.915 Å, β = 120.9 °
   Ti: 5 to 6 O at 1.81–2.02 Å
   Zn: 1 to 2 O at 2.03–2.24 Å
   O: 2 to 3 Ti at 1.81–2.02 Å, 0 to 1 Zn at 2.03–2.24 Å

D) Cm, 48.6 Å³ per formula unit, energy above the lowest 2.5 kJ/mol; a = 14.849 Å, b = 2.920 Å, c = 10.781 Å, β = 123.8 °
   Ti: 6 O at 1.91–2.12 Å
   Zn: 1 to 2 O at 1.99–2.29 Å
   O: 2 to 4 Ti at 1.91–2.12 Å, 0 to 2 Zn at 1.99–2.29 Å